Crystal structures (calculated, ±1.2 kcal/mol per atom)

Li2Co3TiO8
Space group P6_3mc (No. 186), 28 atoms in the conventional cell
Cell: a = 5.629 Å, c = 9.162 Å
Li ×2 at 0.6667 0.3333 0.1069; neighbours 4 O at 1.88–1.98 Å
Li ×2 at 0.0000 0.0000 0.0034; neighbours 4 O at 1.74–1.86 Å
Ti ×2 at 0.6667 0.3333 0.5039; neighbours 6 O at 1.90–2.06 Å
Co ×6 at 0.8295 0.6590 0.7846; neighbours 6 O at 1.86–1.95 Å
O ×6 at 0.8353 0.6705 0.4007; neighbours 1 Li at 1.86 Å, 1 Ti at 1.90 Å, 2 Co at 1.95 Å
O ×6 at 0.5184 0.4816 0.6637; neighbours 1 Li at 1.88 Å, 2 Co at 1.88 Å, 1 Ti at 2.06 Å
O ×2 at 0.6667 0.3333 0.8909; neighbours 3 Co at 1.86 Å, 1 Li at 1.98 Å
O ×2 at 0.0000 0.0000 0.6935; neighbours 1 Li at 1.74 Å, 3 Co at 1.86 Å
Volume 125.7 Å³ per formula unit, formation energy -617 kcal/mol
Same arrangement of atoms: Li2Co3NiO8, Li2Fe3VO8, Li2Cr3VO8, Li2NiFe3O8

MgH15AsO11
Space group Cc (No. 9), 224 atoms in the conventional cell
Cell: a = 6.634 Å, b = 25.698 Å, c = 11.449 Å, β = 95.55 °
Mg ×4 at 0.5004 0.2220 0.7518; neighbours 6 O at 2.04–2.12 Å
Mg ×4 at 0.5034 0.0518 0.2524; neighbours 6 O at 2.04–2.09 Å
As ×4 at 0.5474 0.4079 0.0446; neighbours 4 O at 1.66–1.75 Å
As ×4 at 0.4470 0.4037 0.4537; neighbours 4 O at 1.66–1.75 Å
H ×4 at 0.7923 0.0161 0.6820; neighbours 1 O at 0.97 Å
H ×4 at 0.7112 0.0343 0.8008; neighbours 1 O at 0.98 Å
H ×4 at 0.8091 0.1109 0.1793; neighbours 1 O at 0.99 Å
H ×4 at 0.8068 0.1144 0.3134; neighbours 1 O at 0.98 Å
H ×4 at 0.6880 0.1499 0.6301; neighbours 1 O at 0.98 Å
H ×4 at 0.7694 0.2169 0.3727; neighbours 1 O at 0.97 Å
H ×4 at 0.6359 0.2455 0.1473; neighbours 1 O at 0.98 Å
H ×4 at 0.6178 0.3056 0.1567; neighbours 1 O at 0.97 Å
H ×4 at 0.5274 0.3103 0.6142; neighbours 1 O at 0.98 Å
H ×4 at 0.6769 0.0460 0.4749; neighbours 1 O at 0.98 Å
H ×4 at 0.5302 0.1326 0.8764; neighbours 1 O at 0.98 Å
H ×4 at 0.5534 0.0629 0.0153; neighbours 1 O at 0.98 Å
H ×4 at 0.4575 0.1328 0.6224; neighbours 1 O at 0.99 Å
H ×4 at 0.5461 0.1631 0.1506; neighbours 1 O at 0.97 Å
H ×4 at 0.0118 0.0093 0.9915; neighbours 1 O at 1.01 Å
H ×4 at 0.4762 0.3101 0.8910; neighbours 1 O at 0.98 Å
H ×4 at 0.4830 0.1841 0.0242; neighbours 1 O at 0.98 Å
H ×4 at 0.4894 0.3708 0.2250; neighbours 1 O at 1.02 Å
H ×4 at 0.5093 0.1867 0.4750; neighbours 1 O at 0.97 Å
H ×4 at 0.4526 0.1660 0.3481; neighbours 1 O at 0.97 Å
H ×4 at 0.4507 0.0619 0.4883; neighbours 1 O at 0.98 Å
H ×4 at 0.2984 0.1493 0.8672; neighbours 1 O at 0.99 Å
H ×4 at 0.3301 0.0460 0.0306; neighbours 1 O at 0.97 Å
H ×4 at 0.2898 0.0341 0.6991; neighbours 1 O at 0.98 Å
H ×4 at 0.3882 0.3102 0.3374; neighbours 1 O at 0.97 Å
H ×4 at 0.3686 0.2501 0.3521; neighbours 1 O at 0.98 Å
H ×4 at 0.2071 0.0148 0.8160; neighbours 1 O at 0.97 Å
H ×4 at 0.2358 0.2158 0.1327; neighbours 1 O at 0.97 Å
H ×4 at 0.1975 0.1142 0.1902; neighbours 1 O at 0.98 Å
H ×4 at 0.1934 0.1113 0.3241; neighbours 1 O at 0.99 Å
O ×4 at 0.0841 0.0383 0.9527; neighbours 1 H at 1.01 Å, 1 As at 1.75 Å
O ×4 at 0.7208 0.0047 0.7479; neighbours 2 H at 0.97 Å, 1 Mg at 2.05 Å
O ×4 at 0.7062 0.0823 0.9099; neighbours 1 As at 1.67 Å
O ×4 at 0.7094 0.2769 0.1758; neighbours 2 H at 0.97 Å, 1 Mg at 2.04 Å
O ×4 at 0.7151 0.1106 0.2413; neighbours 2 H at 0.98 Å, 1 Mg at 2.08 Å
O ×4 at 0.5925 0.2772 0.6373; neighbours 2 H at 0.97 Å, 1 Mg at 2.07 Å
O ×4 at 0.5496 0.1630 0.6286; neighbours 2 H at 0.98 Å, 1 Mg at 2.12 Å
O ×4 at 0.4811 0.3782 0.5875; neighbours 1 As at 1.66 Å
O ×4 at 0.5182 0.3781 0.9155; neighbours 1 As at 1.66 Å
O ×4 at 0.5514 0.3664 0.3561; neighbours 1 As at 1.67 Å
O ×4 at 0.5471 0.0549 0.4308; neighbours 2 H at 0.98 Å, 1 Mg at 2.04 Å
O ×4 at 0.4916 0.1932 0.1073; neighbours 2 H at 0.97 Å
O ×4 at 0.4382 0.1627 0.8702; neighbours 2 H at 0.98 Å, 1 Mg at 2.11 Å
O ×4 at 0.5072 0.1959 0.3923; neighbours 2 H at 0.97 Å
O ×4 at 0.4568 0.0567 0.0735; neighbours 2 H at 0.97 Å, 1 Mg at 2.05 Å
O ×4 at 0.4135 0.2766 0.8697; neighbours 2 H at 0.97 Å, 1 Mg at 2.07 Å
O ×4 at 0.4496 0.3630 0.1389; neighbours 1 H at 1.02 Å, 1 As at 1.75 Å
O ×4 at 0.2894 0.0820 0.5939; neighbours 1 As at 1.67 Å
O ×4 at 0.2849 0.0044 0.7527; neighbours 2 H at 0.97 Å, 1 Mg at 2.05 Å
O ×4 at 0.2881 0.1106 0.2626; neighbours 2 H at 0.98 Å, 1 Mg at 2.09 Å
O ×4 at 0.2941 0.2812 0.3237; neighbours 2 H at 0.97 Å, 1 Mg at 2.04 Å
O ×4 at 0.9088 0.0380 0.5506; neighbours 1 As at 1.67 Å
Volume 242.8 Å³ per formula unit, formation energy -864 kcal/mol

Li4Cu3FeO8
Space group R-3m (No. 166), 48 atoms in the conventional cell
Cell: a = 5.780 Å, c = 14.281 Å
Li ×3 at 0.0000 0.0000 0.5000; neighbours 6 O at 2.09 Å
Li ×9 at 0.5000 0.0000 0.5000; neighbours 6 O at 2.11 Å
Fe ×3 at 0.6667 0.3333 0.3333; neighbours 6 O at 2.01 Å
Cu ×9 at 0.8333 0.6667 0.6667; neighbours 6 O at 1.99 Å
O ×6 at 0.3333 0.6667 0.4093; neighbours 3 Cu at 1.99 Å, 3 Li at 2.11 Å
O ×18 at 0.8350 0.6700 0.4102; neighbours 2 Cu at 1.99 Å, 1 Fe at 2.01 Å, 3 Li at 2.09–2.11 Å
Volume 137.7 Å³ per formula unit, formation energy -506 kcal/mol
Same arrangement of atoms: Li4Co3CrO8, Li4Mn3WO8, Li4Co3TeO8, Li4CrV3O8

Cs2O3
Space group I-42d (No. 122), 40 atoms in the conventional cell
Cell: a = 9.684 Å, c = 9.752 Å
Cs ×16 at 0.2138 0.4453 0.0640; neighbours 9 O at 2.83–3.48 Å
O ×8 at 0.0000 0.5000 0.8285; neighbours 1 O at 1.53 Å, 6 Cs at 2.83–3.15 Å
O ×8 at 0.7500 0.6724 0.3750; neighbours 1 O at 1.34 Å, 6 Cs at 3.04–3.26 Å
O ×8 at 0.2500 0.4656 0.3750; neighbours 1 O at 1.34 Å, 6 Cs at 3.06–3.48 Å
Volume 114.3 Å³ per formula unit, formation energy -124 kcal/mol
Same arrangement of atoms: Rb2O3

MoC6O6
Space group Pnma (No. 62), 52 atoms in the conventional cell
Cell: a = 11.653 Å, b = 11.150 Å, c = 6.309 Å
Mo ×4 at 0.1263 0.2500 0.0617; neighbours 6 C at 2.05 Å
C ×8 at 0.7304 0.3815 0.5645; neighbours 1 O at 1.14 Å, 1 Mo at 2.06 Å
C ×4 at 0.7229 0.2500 0.1659; neighbours 1 O at 1.14 Å, 1 Mo at 2.05 Å
C ×4 at 0.5307 0.2500 0.7129; neighbours 1 O at 1.14 Å, 1 Mo at 2.06 Å
C ×8 at 0.5210 0.1198 0.3131; neighbours 1 O at 1.14 Å, 1 Mo at 2.06 Å
O ×8 at 0.2130 0.9548 0.3655; neighbours 1 C at 1.14 Å
O ×4 at 0.7769 0.2500 0.0147; neighbours 1 C at 1.14 Å
O ×4 at 0.4787 0.2500 0.8662; neighbours 1 C at 1.14 Å
O ×8 at 0.4620 0.0478 0.2449; neighbours 1 C at 1.14 Å
Volume 205.0 Å³ per formula unit, formation energy -239 kcal/mol

Ba2Fe2Se2OF2
Space group I4/mmm (No. 139), 18 atoms in the conventional cell
Cell: a = 4.165 Å, c = 19.495 Å
Ba ×4 at 0.0000 0.0000 0.3306; neighbours 4 F at 2.61 Å, 1 O at 3.30 Å, 4 Se at 3.33 Å
Fe ×4 at 0.5000 0.0000 0.5000; neighbours 2 O at 2.08 Å, 4 Se at 2.72 Å
Se ×4 at 0.5000 0.5000 0.4102; neighbours 4 Fe at 2.72 Å, 4 Ba at 3.33 Å
O ×2 at 0.5000 0.5000 0.0000; neighbours 4 Fe at 2.08 Å, 2 Ba at 3.30 Å
F ×4 at 0.0000 0.5000 0.2500; neighbours 4 Ba at 2.61 Å
Volume 169.1 Å³ per formula unit, formation energy -490 kcal/mol
Same arrangement of atoms: Ba2Mn2Se2OF2, Sr2Fe2Se2OF2, Ba2Fe2S2OF2, Sr2Fe2S2OF2

CaPb2Al2H4O4F6
Space group P-1 (No. 2), 19 atoms in the conventional cell
Cell: a = 4.490 Å, b = 7.641 Å, c = 7.853 Å, α = 77.72 °, β = 84.54 °, γ = 83.92 °
Ca ×1 at 0.5000 0.5000 0.5000; neighbours 8 F at 2.21–2.88 Å
Al ×2 at 0.9256 0.5802 0.1500; neighbours 3 F at 1.77–1.90 Å, 3 O at 1.84–1.90 Å
H ×2 at 0.4088 0.3920 0.1073; neighbours 1 O at 0.96 Å
H ×2 at 0.2998 0.7883 0.1093; neighbours 1 O at 0.97 Å
Pb ×2 at 0.1386 0.9526 0.7682; neighbours 2 O at 2.35–2.63 Å, 2 F at 2.63–2.90 Å
O ×2 at 0.2160 0.4245 0.0607; neighbours 1 H at 0.96 Å, 2 Al at 1.84–1.86 Å
O ×2 at 0.1049 0.7994 0.0617; neighbours 1 H at 0.97 Å, 1 Al at 1.90 Å, 2 Pb at 2.35–2.63 Å
F ×2 at 0.6134 0.7091 0.2412; neighbours 1 Al at 1.81 Å, 1 Ca at 2.35 Å, 1 Pb at 2.90 Å
F ×2 at 0.7122 0.3813 0.2673; neighbours 1 Al at 1.90 Å, 1 Ca at 2.29 Å, 1 Pb at 2.63 Å
F ×2 at 0.0990 0.5570 0.3471; neighbours 1 Al at 1.77 Å, 2 Ca at 2.21–2.88 Å
Volume 261.0 Å³ per formula unit, formation energy -1058 kcal/mol

ThTe
Space group Pm-3m (No. 221), 2 atoms in the conventional cell
Cell: a = 3.815 Å
Th ×1 at 0.5000 0.5000 0.5000; neighbours 8 Te at 3.30 Å, 6 Th at 3.81 Å
Te ×1 at 0.0000 0.0000 0.0000; neighbours 8 Th at 3.30 Å
Volume 55.5 Å³ per formula unit, formation energy -62 kcal/mol
Same arrangement of atoms: ErHg, MgAl, MgSc, HfZn